## Relaxed crystal structure (calculated, from a machine-learned potential, ±0.05 eV/atom)

Mg9Si5
Space group P1 (No. 1), 28 atoms in the conventional cell
Cell: a = 7.320 Å, b = 7.387 Å, c = 12.386 Å, α = 96.39 °, β = 98.37 °, γ = 119.66 °
Mg ×1 at 0.5735 0.4717 0.3533; neighbours 5 Si at 2.82–2.99 Å, 6 Mg at 3.06–3.41 Å
Mg ×1 at 0.9448 0.2442 0.3497; neighbours 5 Si at 2.77–2.97 Å, 6 Mg at 3.19–3.52 Å
Mg ×1 at 0.1508 0.8254 0.3513; neighbours 5 Si at 2.80–2.99 Å, 6 Mg at 3.13–3.29 Å
Mg ×1 at 0.6086 0.1806 0.5019; neighbours 4 Si at 2.63–2.73 Å, 7 Mg at 3.02–3.33 Å
Mg ×1 at 0.7587 0.7915 0.1894; neighbours 4 Si at 2.71–2.77 Å, 8 Mg at 3.01–3.50 Å
Mg ×1 at 0.9142 0.8942 0.5446; neighbours 4 Si at 2.63–3.08 Å, 5 Mg at 2.85–3.40 Å
Mg ×1 at 0.7583 0.8147 0.8161; neighbours 3 Si at 2.62–2.81 Å, 4 Mg at 2.90–3.27 Å
Mg ×1 at 0.5026 0.3846 0.0144; neighbours 4 Si at 2.72–2.94 Å, 7 Mg at 2.97–3.48 Å
Mg ×1 at 0.0715 0.2717 0.8657; neighbours 5 Si at 2.56–3.11 Å, 7 Mg at 2.91–3.47 Å
Mg ×1 at 0.9376 0.5799 0.7200; neighbours 8 Mg at 2.71–3.48 Å, 3 Si at 2.77–2.97 Å
Mg ×1 at 0.3174 0.9570 0.8704; neighbours 4 Si at 2.64–3.04 Å, 5 Mg at 2.94–3.34 Å
Mg ×1 at 0.7818 0.1182 0.0380; neighbours 4 Si at 2.73–2.84 Å, 8 Mg at 3.02–3.47 Å
Mg ×1 at 0.0691 0.3361 0.6176; neighbours 4 Si at 2.59–2.79 Å, 7 Mg at 2.71–3.21 Å
Mg ×1 at 0.0001 0.6293 0.0077; neighbours 4 Si at 2.71–2.84 Å, 8 Mg at 3.07–3.50 Å
Mg ×1 at 0.4463 0.3255 0.7146; neighbours 3 Si at 2.61–2.83 Å, 6 Mg at 2.89–3.43 Å
Mg ×1 at 0.2363 0.5174 0.1890; neighbours 4 Si at 2.72–2.81 Å, 8 Mg at 3.07–3.48 Å
Mg ×1 at 0.3939 0.6916 0.5361; neighbours 4 Si at 2.78–2.95 Å, 6 Mg at 2.95–3.52 Å
Mg ×1 at 0.4647 0.0375 0.1839; neighbours 4 Si at 2.67–2.87 Å, 8 Mg at 3.02–3.43 Å
Si ×1 at 0.0973 0.0341 0.0086; neighbours 1 Si at 2.50 Å, 6 Mg at 2.68–2.81 Å
Si ×1 at 0.7138 0.0674 0.6836; neighbours 1 Si at 2.46 Å, 6 Mg at 2.63–2.98 Å
Si ×1 at 0.2808 0.2427 0.4946; neighbours 8 Mg at 2.59–2.99 Å
Si ×1 at 0.1637 0.1291 0.2165; neighbours 1 Si at 2.50 Å, 6 Mg at 2.67–2.92 Å
Si ×1 at 0.7040 0.2653 0.8542; neighbours 1 Si at 2.46 Å, 7 Mg at 2.61–2.97 Å
Si ×1 at 0.5630 0.8487 0.3546; neighbours 9 Mg at 2.73–3.08 Å
Si ×1 at 0.4186 0.7076 0.0235; neighbours 1 Si at 2.48 Å, 8 Mg at 2.74–3.11 Å
Si ×1 at 0.8225 0.4521 0.1859; neighbours 9 Mg at 2.72–2.99 Å
Si ×1 at 0.9582 0.5636 0.4977; neighbours 8 Mg at 2.63–2.82 Å
Si ×1 at 0.3477 0.6186 0.8173; neighbours 1 Si at 2.48 Å, 6 Mg at 2.56–2.93 Å
Volume 281.2 Å³ per formula unit, formation energy -0.029 eV/atom